## Reaction energies between solids at 0 K (computed, from a machine-learned potential)

2 NaBr + K2Se = Na2Se + 2 KBr   -60 ± 20 kJ/mol
Zn3N2 + Sc2S3 = 3 ZnS + 2 ScN   -339 ± 30 kJ/mol
4 Ag3N + 3 HfO2 = 6 Ag2O + Hf3N4   692 ± 80 kJ/mol